## Crystal structures (computed, ±3 kJ/mol per atom)

Ba4OF6
Space group P6_3mc (No. 186), 22 atoms in the conventional cell
Cell: a = 8.765 Å, c = 6.548 Å
Ba ×6 at 0.8166 0.6333 0.4806
Ba ×2 at 0.6667 0.3333 0.9662
O ×2 at 0.6667 0.3333 0.5937
F ×6 at 0.8507 0.7014 0.8859
F ×6 at 0.5327 0.4673 0.2219
Volume 217.8 Å³ per formula unit, formation energy -4112 kJ/mol

Ba5P3O12F
Space group P6_3/m (No. 176), 42 atoms in the conventional cell
Cell: a = 10.120 Å, c = 7.698 Å
Ba ×4 at 0.3333 0.6667 0.5002
Ba ×6 at 0.0193 0.2596 0.2500
P ×6 at 0.6317 0.0339 0.2500
O ×6 at 0.3396 0.4794 0.2500
O ×6 at 0.5410 0.1192 0.2500
O ×12 at 0.7344 0.0818 0.4126
F ×2 at 0.0000 0.0000 0.2500
Volume 341.4 Å³ per formula unit, formation energy -6789 kJ/mol

Ba2PdO2F2
Space group I4/mmm (No. 139), 14 atoms in the conventional cell
Cell: a = 4.134 Å, c = 13.972 Å
Ba ×4 at 0.5000 0.5000 0.1352
Pd ×2 at 0.0000 0.0000 0.0000
O ×4 at 0.0000 0.5000 0.5000
F ×4 at 0.5000 0.0000 0.2500
Volume 119.4 Å³ per formula unit, formation energy -1878 kJ/mol

BaSr3Pd2O4F4
Space group P4mm (No. 99), 14 atoms in the conventional cell
Cell: a = 4.040 Å, c = 13.080 Å
Ba ×1 at 0.0000 0.0000 0.1378
Sr ×1 at 0.5000 0.5000 0.6373
Sr ×1 at 0.5000 0.5000 0.3711
Sr ×1 at 0.0000 0.0000 0.8563
Pd ×1 at 0.5000 0.5000 0.0034
Pd ×1 at 0.0000 0.0000 0.4903
O ×2 at 0.0000 0.5000 0.9845
O ×2 at 0.5000 0.0000 0.5079
F ×2 at 0.5000 0.0000 0.2626
F ×2 at 0.0000 0.5000 0.7470
Volume 213.5 Å³ per formula unit, formation energy -3845 kJ/mol